Crystal structures (calculated, machine-learned potential, ±3 kJ/mol per atom)

### VF4
Space group Pna2_1 (No. 33), 40 atoms in the conventional cell
Cell: a = 10.430 Å, b = 5.341 Å, c = 9.043 Å
V ×4 at 0.0478 0.8266 0.0938
V ×4 at 0.1977 0.3473 0.3199
F ×4 at 0.9627 0.9033 0.4944
F ×4 at 0.0384 0.3336 0.4330
F ×4 at 0.0842 0.2171 0.7009
F ×4 at 0.0965 0.4936 0.1710
F ×4 at 0.1316 0.0111 0.2454
F ×4 at 0.1775 0.7747 0.7063
F ×4 at 0.2102 0.7338 0.9889
F ×4 at 0.2792 0.1399 0.8916
Volume 63.0 Å³ per formula unit, formation energy -1368 kJ/mol

### VF5
Space group P2_1/m (No. 11), 12 atoms in the conventional cell
Cell: a = 4.960 Å, b = 6.274 Å, c = 5.527 Å, β = 90.26 °
V ×2 at 0.3458 0.2500 0.7494
F ×2 at 0.8303 0.7500 0.9885
F ×2 at 0.6907 0.2500 0.7499
F ×4 at 0.3534 0.9718 0.7501
F ×2 at 0.8319 0.7500 0.5132
Volume 86.0 Å³ per formula unit, formation energy -1491 kJ/mol

### VF4
Space group P2_1/c (No. 14), 10 atoms in the conventional cell
Cell: a = 5.268 Å, b = 4.996 Å, c = 5.324 Å, β = 118.67 °
V ×2 at 0.0000 0.5000 0.5000
F ×4 at 0.0965 0.8064 0.3455
F ×4 at 0.6494 0.6124 0.3546
Volume 61.5 Å³ per formula unit, formation energy -1387 kJ/mol

### VF5
Space group P2_1/c (No. 14), 24 atoms in the conventional cell
Cell: a = 6.034 Å, b = 7.967 Å, c = 8.679 Å, β = 133.08 °
V ×4 at 0.7842 0.6450 0.8370
F ×4 at 0.8302 0.3963 0.8732
F ×4 at 0.8253 0.8554 0.8669
F ×4 at 0.4484 0.6224 0.5849
F ×4 at 0.0013 0.3779 0.2259
F ×4 at 0.3728 0.1246 0.5563
Volume 76.2 Å³ per formula unit, formation energy -1504 kJ/mol